Crystal structures (calculated, ±0.7 kcal/mol per atom)

### RbK2AlBr6
Space group Fm-3m (No. 225), 40 atoms in the conventional cell
Cell: a = 11.190 Å
K ×8 at 0.2500 0.7500 0.7500; neighbours 12 Br at 3.97 Å
Rb ×4 at 0.0000 0.5000 0.5000; neighbours 6 Br at 3.12 Å
Al ×4 at 0.0000 0.0000 0.5000; neighbours 6 Br at 2.47 Å
Br ×24 at 0.7211 0.5000 0.5000; neighbours 1 Al at 2.47 Å, 1 Rb at 3.12 Å, 4 K at 3.97 Å
Volume 350.2 Å³ per formula unit, formation energy -379 kcal/mol
Same arrangement of atoms: Sr2PrSbO6, Ba2CaCrO6, Ba2ZnWO6, K2TlScCl6

### Zn2SeS
Space group P-4m2 (No. 115), 4 atoms in the conventional cell
Cell: a = 3.907 Å, c = 5.520 Å
Zn ×2 at 0.0000 0.5000 0.7620; neighbours 2 S at 2.35 Å, 2 Se at 2.43 Å
Se ×1 at 0.5000 0.5000 0.5000; neighbours 4 Zn at 2.43 Å
S ×1 at 0.0000 0.0000 0.0000; neighbours 4 Zn at 2.35 Å
Volume 84.3 Å³ per formula unit, formation energy -90 kcal/mol
Same arrangement of atoms: AgInTe2, MgMnTe2, CdSnAs2, B2AsP